Relaxed crystal structure (calculated, ±1.2 kcal/mol per atom)

### BaPm
Space group P-6m2 (No. 187), 2 atoms in the conventional cell
Cell: a = 3.895 Å, c = 6.498 Å
Ba ×1 at 0.3333 0.6667 0.5000; neighbours 6 Ba at 3.90 Å, 6 Pm at 3.95 Å
Pm ×1 at 0.0000 0.0000 0.0000; neighbours 6 Pm at 3.90 Å, 6 Ba at 3.95 Å
Volume 85.4 Å³ per formula unit, formation energy 13 kcal/mol